Polymorphs of Mg6AlC (calculated, ±7 meV/atom)

A) Amm2, 150.2 Å³ per formula unit, energy above the lowest 174 meV/atom; a = 3.533 Å, b = 8.542 Å, c = 9.953 Å
   Mg: 0 to 2 C at 2.28–2.55 Å, 6 to 8 Mg at 2.73–3.24 Å, 0 to 2 Al at 2.83–3.27 Å
   Al: 6 Mg at 2.83–3.27 Å
   C: 8 Mg at 2.28–2.55 Å
B) Cm, 153.8 Å³ per formula unit, energy above the lowest 0 meV/atom; a = 22.127 Å, b = 4.432 Å, c = 6.310 Å, β = 96.2 °
   Mg: 0 to 2 C at 2.15–2.22 Å, 8 to 12 Mg at 2.97–3.41 Å, 0 to 3 Al at 2.94–3.21 Å
   Al: 9 to 10 Mg at 2.94–3.21 Å
   C: 6 Mg at 2.15–2.22 Å